Mixtures of solids and their lowest-energy products at 0 K (calculated, from a machine-learned potential)

Gd2S3 + BeS: no products of lower energy found
Tm2O3 + Cu: no products of lower energy found
Gd2O3 + W: no products of lower energy found
2 AsBr3 + 4 W → WAs2 + 3 WBr2   -119 ± 20 kJ/mol
CCl3 + TbCl3: no products of lower energy found
24 PdO + 8 Tl2O → 4 Tl2O3 + 3 Pd3Tl + 5 TlPd3O4   -727 ± 60 kJ/mol

AgBr + YbBr3: no products of lower energy found

Y2O3 + Co: no products of lower energy found

AgF + WF6: no products of lower energy found

MgTe + Li2Te: no products of lower energy found

NiCl2 + SnCl2: no products of lower energy found

HgF2 + Ir: no products of lower energy found

3 RuF4 + 4 Bi = 3 Ru + 4 BiF3
Formation energies (kcal/mol): RuF4 -189.8; Bi 0.0; Ru 0.0; BiF3 -218.5.
ΔE = 3×(0.0) + 4×(-218.5) − 3×(-189.8) − 4×(0.0) ≈ -305 ± 9 kcal/mol

3 WBr4 + 4 Ga = 3 W + 4 GaBr3
Formation energies (kcal/mol): WBr4 -59.7; Ga 0.0; W 0.0; GaBr3 -89.2.
ΔE = 3×(0.0) + 4×(-89.2) − 3×(-59.7) − 4×(0.0) ≈ -178 ± 9 kcal/mol

3 NiO + 2 Al = 3 Ni + Al2O3
Formation energies (kcal/mol): NiO -56.7; Al 0.0; Ni 0.0; Al2O3 -402.7.
ΔE = 3×(0.0) + 1×(-402.7) − 3×(-56.7) − 2×(0.0) ≈ -233 ± 4 kcal/mol

InI3 + NdI3: no products of lower energy found